## Relaxed crystal structures (calculated, ±0.03 eV/atom)

### BaTi14O28
Space group P-1 (No. 2), 86 atoms in the conventional cell
Cell: a = 8.408 Å, b = 10.268 Å, c = 13.440 Å, α = 95.76 °, β = 96.13 °, γ = 112.19 °
Ba ×2 at 0.2093 0.2789 0.2125; neighbours 12 O at 2.89–3.43 Å
Ti ×2 at 0.4723 0.7319 0.2898; neighbours 6 O at 1.90–2.04 Å
Ti ×2 at 0.6208 0.5965 0.4379; neighbours 6 O at 1.86–2.09 Å
Ti ×2 at 0.5051 0.6442 0.0374; neighbours 6 O at 1.87–2.07 Å
Ti ×2 at 0.3711 0.7880 0.8920; neighbours 6 O at 1.90–2.01 Å
Ti ×2 at 0.0631 0.7795 0.5396; neighbours 6 O at 1.89–2.03 Å
Ti ×2 at 0.3381 0.4932 0.8196; neighbours 6 O at 1.90–2.03 Å, 1 Ti at 2.88 Å
Ti ×2 at 0.2011 0.6350 0.6806; neighbours 6 O at 1.93–2.04 Å, 1 Ti at 2.88 Å
Ti ×2 at 0.2414 0.5597 0.4283; neighbours 6 O at 1.91–2.01 Å
Ti ×2 at 0.9482 0.8421 0.1337; neighbours 6 O at 1.90–2.05 Å, 1 Ti at 2.81 Å
Ti ×2 at 0.1011 0.6980 0.2766; neighbours 6 O at 1.89–2.03 Å
Ti ×2 at 0.3203 0.8766 0.1452; neighbours 6 O at 1.89–2.05 Å
Ti ×2 at 0.1873 0.0145 0.9963; neighbours 6 O at 1.94–2.06 Å, 1 Ti at 2.81 Å
Ti ×2 at 0.0700 0.0734 0.6068; neighbours 6 O at 1.87–2.06 Å
Ti ×2 at 0.2454 0.9392 0.7438; neighbours 6 O at 1.90–2.03 Å
O ×2 at 0.5956 0.8200 0.9712; neighbours 3 Ti at 1.94–2.01 Å, 1 Ba at 3.38 Å
O ×2 at 0.6252 0.5662 0.5758; neighbours 3 Ti at 1.91–2.09 Å, 1 Ba at 3.02 Å
O ×2 at 0.3384 0.8457 0.2877; neighbours 3 Ti at 1.90–1.98 Å
O ×2 at 0.4801 0.7051 0.4310; neighbours 3 Ti at 1.91–1.99 Å
O ×2 at 0.4379 0.7341 0.1435; neighbours 3 Ti at 1.87–2.05 Å
O ×2 at 0.5744 0.5863 0.2858; neighbours 3 Ti at 1.91–2.02 Å, 1 Ba at 3.43 Å
O ×2 at 0.2725 0.8261 0.6297; neighbours 3 Ti at 1.89–2.04 Å
O ×2 at 0.4257 0.6791 0.7776; neighbours 3 Ti at 1.94–2.04 Å, 1 Ba at 2.92 Å
O ×2 at 0.5594 0.5352 0.9165; neighbours 3 Ti at 1.90–2.07 Å, 1 Ba at 3.00 Å
O ×2 at 0.1607 0.7532 0.7967; neighbours 3 Ti at 1.96–2.02 Å, 1 Ba at 2.99 Å
O ×2 at 0.3022 0.6090 0.9396; neighbours 3 Ti at 1.91–2.02 Å
O ×2 at 0.9932 0.8361 0.2857; neighbours 3 Ti at 1.87–2.05 Å
O ×2 at 0.1311 0.6917 0.4278; neighbours 3 Ti at 1.91–2.03 Å
O ×2 at 0.2767 0.5495 0.5702; neighbours 3 Ti at 1.92–1.99 Å
O ×2 at 0.0919 0.7236 0.1395; neighbours 3 Ti at 1.89–2.01 Å
O ×2 at 0.2325 0.5745 0.2824; neighbours 3 Ti at 1.97–2.04 Å, 1 Ba at 3.01 Å
O ×2 at 0.9686 0.6093 0.6012; neighbours 3 Ti at 1.92–2.03 Å, 1 Ba at 3.37 Å
O ×2 at 0.8344 0.7498 0.4550; neighbours 3 Ti at 1.86–2.03 Å
O ×2 at 0.2661 0.3192 0.8852; neighbours 3 Ti at 1.90–1.99 Å
O ×2 at 0.5459 0.0341 0.1712; neighbours 3 Ti at 1.90–2.01 Å
O ×2 at 0.1178 0.4597 0.7457; neighbours 3 Ti at 1.90–2.00 Å
O ×2 at 0.3078 0.1116 0.6860; neighbours 3 Ti at 1.90–2.04 Å
O ×2 at 0.0509 0.1389 0.0080; neighbours 3 Ti at 1.94–2.02 Å, 1 Ba at 2.89 Å
O ×2 at 0.1947 0.9956 0.1479; neighbours 3 Ti at 1.89–2.06 Å, 1 Ba at 2.90 Å
O ×2 at 0.3017 0.8754 0.0014; neighbours 3 Ti at 1.90–2.00 Å
O ×2 at 0.1424 0.0115 0.8497; neighbours 3 Ti at 1.93–1.97 Å, 1 Ba at 3.26 Å
O ×2 at 0.9862 0.1071 0.3442; neighbours 3 Ti at 1.93–2.03 Å, 1 Ba at 2.93 Å
O ×2 at 0.1249 0.9613 0.4891; neighbours 3 Ti at 1.87–2.06 Å
Volume 527.8 Å³ per formula unit, formation energy -3.259 eV/atom

---

### Ba2TiO4
Space group P2_1/c (No. 14), 28 atoms in the conventional cell
Cell: a = 6.112 Å, b = 7.643 Å, c = 11.782 Å, β = 117.32 °
Ba ×4 at 0.4758 0.9994 0.1989; neighbours 8 O at 2.68–2.92 Å
Ba ×4 at 0.8056 0.6573 0.0743; neighbours 9 O at 2.55–3.63 Å
Ti ×4 at 0.8440 0.2198 0.0829; neighbours 4 O at 1.79–1.83 Å
O ×4 at 0.7590 0.3203 0.9274; neighbours 1 Ti at 1.83 Å, 5 Ba at 2.68–3.45 Å
O ×4 at 0.6422 0.3256 0.1378; neighbours 1 Ti at 1.82 Å, 4 Ba at 2.69–2.94 Å
O ×4 at 0.1681 0.2600 0.1890; neighbours 1 Ti at 1.82 Å, 5 Ba at 2.68–3.63 Å
O ×4 at 0.2223 0.0097 0.9346; neighbours 1 Ti at 1.79 Å, 3 Ba at 2.55–2.92 Å
Volume 122.2 Å³ per formula unit, formation energy -3.314 eV/atom

---

### Ba2Ti3O7
Space group Cmm2 (No. 35), 24 atoms in the conventional cell
Cell: a = 4.021 Å, b = 20.157 Å, c = 3.955 Å
Ba ×4 at 0.0000 0.1048 0.5082; neighbours 10 O at 2.67–2.92 Å
Ti ×4 at 0.5000 0.1992 0.0357; neighbours 6 O at 1.78–2.19 Å, 2 Ti at 2.87 Å
Ti ×2 at 0.0000 0.5000 0.0046; neighbours 4 O at 1.93–2.00 Å
O ×2 at 0.0000 0.5000 0.5001; neighbours 2 Ti at 1.96–2.00 Å, 4 Ba at 2.92 Å
O ×4 at 0.0000 0.2017 0.9929; neighbours 3 Ti at 2.00–2.02 Å, 2 Ba at 2.74–2.82 Å
O ×4 at 0.5000 0.1919 0.4832; neighbours 2 Ti at 1.78–2.19 Å, 2 Ba at 2.67 Å
O ×4 at 0.5000 0.0955 0.9970; neighbours 2 Ti at 1.93–2.10 Å, 4 Ba at 2.80–2.86 Å
Volume 160.3 Å³ per formula unit, formation energy -3.177 eV/atom

---

### BaTiO3
Space group Imm2 (No. 44), 10 atoms in the conventional cell
Cell: a = 3.039 Å, b = 6.470 Å, c = 10.171 Å
Ba ×2 at 0.0000 0.5000 0.9201; neighbours 6 O at 2.55–2.65 Å
Ti ×2 at 0.0000 0.0000 0.7897; neighbours 5 O at 1.71–2.02 Å
O ×4 at 0.5000 0.1939 0.8340; neighbours 2 Ti at 2.02 Å, 2 Ba at 2.65 Å
O ×2 at 0.0000 0.0000 0.6218; neighbours 1 Ti at 1.71 Å, 2 Ba at 2.55 Å
Volume 100.0 Å³ per formula unit, formation energy -3.019 eV/atom

---

### Ba4Ti4O9
Space group C2/m (No. 12), 102 atoms in the conventional cell
Cell: a = 11.304 Å, b = 7.949 Å, c = 16.974 Å, β = 90.54 °
Ba ×8 at 0.3767 0.2491 0.5843; neighbours 9 O at 2.78–2.87 Å
Ba ×8 at 0.6252 0.7493 0.7497; neighbours 9 O at 2.78–2.89 Å
Ba ×8 at 0.3754 0.2503 0.9170; neighbours 9 O at 2.78–2.87 Å
Ti ×4 at 0.3793 0.0000 0.7486; neighbours 5 O at 1.96–2.03 Å
Ti ×4 at 0.6252 0.0000 0.9168; neighbours 4 O at 1.97 Å
Ti ×4 at 0.8781 0.0000 0.0813; neighbours 5 O at 1.96–2.01 Å
Ti ×4 at 0.1261 0.0000 0.2494; neighbours 4 O at 1.96–1.98 Å
Ti ×4 at 0.3796 0.0000 0.4142; neighbours 5 O at 1.94–2.03 Å
Ti ×4 at 0.8702 0.0000 0.4190; neighbours 4 O at 1.96–2.00 Å
O ×8 at 0.6303 0.7483 0.5798; neighbours 2 Ti at 1.97–2.01 Å, 4 Ba at 2.78–2.89 Å
O ×8 at 0.3712 0.2515 0.7531; neighbours 2 Ti at 1.98–2.00 Å, 4 Ba at 2.78–2.87 Å
O ×8 at 0.6293 0.2483 0.9139; neighbours 2 Ti at 1.98–2.00 Å, 4 Ba at 2.78–2.87 Å
O ×4 at 0.2461 0.0000 0.6675; neighbours 2 Ti at 1.96–2.03 Å, 4 Ba at 2.79–2.85 Å
O ×4 at 0.4972 0.0000 0.8369; neighbours 2 Ti at 1.97–2.00 Å, 4 Ba at 2.78–2.88 Å
O ×4 at 0.9967 0.0000 0.1697; neighbours 2 Ti at 1.98–2.00 Å, 4 Ba at 2.78–2.87 Å
O ×4 at 0.2444 0.0000 0.3344; neighbours 2 Ti at 1.96–2.03 Å, 4 Ba at 2.79–2.87 Å
O ×4 at 0.7453 0.0000 0.0021; neighbours 2 Ti at 1.98–2.01 Å, 4 Ba at 2.78–2.87 Å
O ×2 at 0.5000 0.0000 0.5000; neighbours 2 Ti at 1.98 Å, 4 Ba at 2.82 Å
O ×4 at 0.5016 0.0000 0.6677; neighbours 2 Ti at 1.94–1.96 Å, 4 Ba at 2.80 Å
O ×2 at 0.5000 0.5000 0.0000; neighbours 2 Ti at 1.96 Å, 4 Ba at 2.81 Å
O ×2 at 0.0000 0.0000 0.5000; neighbours 2 Ti at 2.00 Å, 4 Ba at 2.83 Å
Volume 254.2 Å³ per formula unit, formation energy -2.996 eV/atom

---

### Ba2Ti11O24
Space group P1 (No. 1), 37 atoms in the conventional cell
Cell: a = 7.086 Å, b = 7.387 Å, c = 8.859 Å, α = 77.98 °, β = 77.66 °, γ = 84.36 °
Ba ×1 at 0.9977 0.0045 0.2243; neighbours 10 O at 2.71–3.30 Å
Ba ×1 at 0.9832 0.9822 0.7961; neighbours 11 O at 2.64–3.54 Å
Ti ×1 at 0.5177 0.8154 0.6234; neighbours 6 O at 1.84–2.09 Å, 1 Ti at 2.90 Å
Ti ×1 at 0.5150 0.8149 0.2675; neighbours 6 O at 1.85–2.07 Å, 1 Ti at 2.88 Å
Ti ×1 at 0.8092 0.4846 0.1106; neighbours 6 O at 1.82–2.08 Å, 1 Ti at 2.84 Å
Ti ×1 at 0.8241 0.4530 0.4555; neighbours 6 O at 1.88–2.05 Å
Ti ×1 at 0.8106 0.4790 0.7910; neighbours 6 O at 1.82–2.08 Å, 1 Ti at 2.84 Å
Ti ×1 at 0.1942 0.5355 0.2071; neighbours 6 O at 1.81–2.08 Å
Ti ×1 at 0.2023 0.5195 0.8780; neighbours 6 O at 1.80–2.08 Å
Ti ×1 at 0.1881 0.5394 0.5424; neighbours 6 O at 1.83–2.11 Å
Ti ×1 at 0.4832 0.1626 0.7329; neighbours 6 O at 1.85–2.08 Å, 2 Ti at 2.86–2.90 Å
Ti ×1 at 0.5039 0.1642 0.0515; neighbours 6 O at 1.86–2.07 Å, 2 Ti at 2.86–2.88 Å
Ti ×1 at 0.4845 0.1803 0.3906; neighbours 6 O at 1.91–1.98 Å
O ×1 at 0.6713 0.9559 0.0854; neighbours 2 Ti at 1.86–1.92 Å, 2 Ba at 2.93–2.99 Å
O ×1 at 0.6359 0.9411 0.4039; neighbours 3 Ti at 1.97–2.03 Å, 1 Ba at 2.74 Å
O ×1 at 0.6527 0.9492 0.7137; neighbours 2 Ti at 1.84–1.90 Å, 1 Ba at 2.64 Å
O ×1 at 0.6920 0.6095 0.2832; neighbours 3 Ti at 1.87–2.05 Å
O ×1 at 0.6912 0.5986 0.9490; neighbours 2 Ti at 1.82 Å, 1 Ba at 3.54 Å
O ×1 at 0.6861 0.5997 0.6184; neighbours 3 Ti at 1.90–2.01 Å
O ×1 at 0.9691 0.3570 0.2784; neighbours 3 Ti at 1.91–2.08 Å, 1 Ba at 2.72 Å
O ×1 at 0.9662 0.3502 0.6118; neighbours 3 Ti at 1.88–2.11 Å, 1 Ba at 2.87 Å
O ×1 at 0.9682 0.3506 0.9493; neighbours 3 Ti at 1.99–2.08 Å, 2 Ba at 3.17–3.27 Å
O ×1 at 0.3568 0.7263 0.4834; neighbours 3 Ti at 1.83–2.09 Å
O ×1 at 0.3320 0.7278 0.8003; neighbours 2 Ti at 1.80–1.86 Å, 1 Ba at 2.96 Å
O ×1 at 0.3357 0.7370 0.1740; neighbours 2 Ti at 1.81–1.85 Å, 1 Ba at 2.97 Å
O ×1 at 0.6441 0.2776 0.1872; neighbours 3 Ti at 1.94–2.06 Å, 1 Ba at 3.09 Å
O ×1 at 0.6343 0.2773 0.5101; neighbours 3 Ti at 1.88–2.08 Å
O ×1 at 0.6538 0.2615 0.8435; neighbours 3 Ti at 1.95–1.98 Å, 1 Ba at 2.98 Å
O ×1 at 0.0340 0.6462 0.0499; neighbours 3 Ti at 1.98–2.05 Å, 2 Ba at 3.03–3.30 Å
O ×1 at 0.0274 0.6418 0.3891; neighbours 3 Ti at 1.94–2.04 Å, 1 Ba at 2.78 Å
O ×1 at 0.0269 0.6380 0.7188; neighbours 3 Ti at 1.94–2.08 Å, 1 Ba at 2.74 Å
O ×1 at 0.3120 0.3932 0.7100; neighbours 3 Ti at 1.91–1.99 Å
O ×1 at 0.3245 0.4030 0.0481; neighbours 3 Ti at 1.91–2.07 Å
O ×1 at 0.3071 0.3930 0.3819; neighbours 3 Ti at 1.91–1.96 Å
O ×1 at 0.3442 0.0861 0.9342; neighbours 2 Ti at 1.85–1.89 Å, 2 Ba at 3.15–3.28 Å
O ×1 at 0.3552 0.0659 0.2594; neighbours 3 Ti at 1.95–2.07 Å, 1 Ba at 2.71 Å
O ×1 at 0.3479 0.0619 0.6017; neighbours 3 Ti at 1.95–2.08 Å, 1 Ba at 2.82 Å
Volume 442.3 Å³ per formula unit, formation energy -3.309 eV/atom

---

## Crystal structures of BaMg6TiO8 (±2 kcal/mol)

1) Pm, 191.3 Å³ per formula unit, relative energy 0.0 kcal/mol; a = 4.084 Å, b = 4.085 Å, c = 11.465 Å, β = 90.2 °
   Ba: 5 O at 2.66–3.01 Å
   Mg: 5 to 6 O at 1.97–2.42 Å
   Ti: 5 O at 2.04–2.14 Å
   O: 1 to 6 Mg at 1.97–2.42 Å, 0 to 2 Ti at 2.04–2.14 Å, 0 to 2 Ba at 2.66–3.01 Å

2) P1, 210.8 Å³ per formula unit, relative energy 11.9 kcal/mol; a = 4.167 Å, b = 4.169 Å, c = 12.137 Å, α = 90.2 °, β = 90.4 °, γ = 90.0 °
   Ba: 4 O at 2.54 Å
   Mg: 5 to 6 O at 2.00–2.31 Å
   Ti: 6 O at 1.91–2.08 Å
   O: 0 to 2 Ti at 1.91–2.08 Å, 3 to 6 Mg at 2.00–2.31 Å, 0 to 2 Ba at 2.54 Å

---

## Relaxed crystal structure (±3 kJ/mol per atom)

### Ba3MgTi2O7
Space group Cm (No. 8), 26 atoms in the conventional cell
Cell: a = 20.363 Å, b = 3.939 Å, c = 5.807 Å, β = 103.72 °
Ba ×2 at 0.8991 0.5000 0.3473; neighbours 6 O at 2.65–2.86 Å
Ba ×2 at 0.7195 0.0000 0.2047; neighbours 6 O at 2.51–3.42 Å
Ba ×2 at 0.0282 0.0000 0.9558; neighbours 6 O at 2.58–2.76 Å
Mg ×2 at 0.7128 0.5000 0.6936; neighbours 4 O at 1.96–1.98 Å
Ti ×2 at 0.8314 0.0000 0.8267; neighbours 5 O at 1.84–2.57 Å
Ti ×2 at 0.0995 0.5000 0.5588; neighbours 5 O at 1.77–2.04 Å
O ×2 at 0.9115 0.0000 0.0554; neighbours 1 Ti at 1.84 Å, 3 Ba at 2.58–2.65 Å
O ×2 at 0.8322 0.0000 0.4984; neighbours 1 Ti at 1.91 Å, 3 Ba at 2.51–2.66 Å
O ×2 at 0.1139 0.0000 0.6511; neighbours 1 Mg at 1.97 Å, 2 Ti at 2.04 Å, 1 Ba at 2.76 Å
O ×2 at 0.0868 0.5000 0.2464; neighbours 1 Ti at 1.77 Å, 3 Ba at 2.68–2.77 Å
O ×2 at 0.8052 0.5000 0.8938; neighbours 1 Mg at 1.96 Å, 2 Ti at 2.10 Å, 3 Ba at 2.86–3.42 Å
O ×2 at 0.2025 0.5000 0.6613; neighbours 2 Mg at 1.98 Å, 2 Ti at 2.04–2.57 Å, 2 Ba at 2.75–3.09 Å
O ×2 at 0.0196 0.5000 0.6492; neighbours 1 Ti at 1.82 Å, 3 Ba at 2.63–2.66 Å
Volume 226.3 Å³ per formula unit, formation energy -3649 kJ/mol

---

## Crystal structures of BaFe2TiSi2O10 (±2 kcal/mol)

a) P2_1, 197.1 Å³ per formula unit, energy above the lowest 5.8 kcal/mol; a = 5.310 Å, b = 6.936 Å, c = 10.726 Å, β = 93.9 °
   Ba: 15 O at 2.75–3.62 Å
   Ti: 5 O at 1.69–1.97 Å
   Fe: 5 O at 1.83–2.26 Å
   Si: 4 O at 1.59–1.65 Å
   O: 0 to 2 Si at 1.59–1.65 Å, 0 to 3 Fe at 1.83–2.26 Å, 0 to 1 Ti at 1.69–1.97 Å, 0 to 4 Ba at 2.75–3.62 Å

b) P1, 195.6 Å³ per formula unit, energy above the lowest 0.0 kcal/mol; a = 8.567 Å, b = 8.723 Å, c = 11.801 Å, α = 106.6 °, β = 101.1 °, γ = 104.8 °
   Ba: 11 to 12 O at 2.68–3.55 Å
   Ti: 6 O at 1.72–2.25 Å
   Fe: 5 to 6 O at 1.83–2.49 Å
   Si: 4 O at 1.58–1.66 Å
   O: 0 to 2 Si at 1.58–1.66 Å, 0 to 4 Ba at 2.68–3.55 Å, 0 to 3 Fe at 1.83–2.49 Å, 0 to 1 Ti at 1.72–2.25 Å